# G2AgInBr6 in Fm-3m (No. 225): G = K, Rb and Cs (calculated, machine-learned potential, ±0.03 eV per atom)

- K2AgInBr6: a 10.807 Å, volume per formula unit 315.5 Å³, G–Br distance 3.82 Å, formation energy -12.52 eV per formula unit
- Rb2AgInBr6: a 10.835 Å, volume per formula unit 318.0 Å³, G–Br distance 3.83 Å, formation energy -13.06 eV per formula unit
- Cs2AgInBr6: a 10.900 Å, volume per formula unit 323.7 Å³, G–Br distance 3.85 Å, formation energy -13.73 eV per formula unit


# Cs2AgInT6 in Fm-3m (No. 225): T = F, Cl, Br and I

compound,a (Å),energy of formation (eV per formula unit)
Cs2AgInF6,8.994,−26.23
Cs2AgInCl6,10.394,−16.91
Cs2AgInBr6,10.900,−13.73
Cs2AgInI6,11.691,−10.28


# X2AgLaCl6 in Fm-3m (No. 225): X = K, Rb and Cs (±0.03 eV/atom)

compound: K2AgLaCl6, Rb2AgLaCl6, Cs2AgLaCl6
a (Å): 10.813, 10.830, 10.877
volume per formula unit (Å³): 316.0, 317.6, 321.7
formation energy (eV/atom): -2.035, -2.093, -2.167